## Crystal structure (calculated, ±0.7 kcal/mol per atom)

Fe3O2F2
Space group P2/c (No. 13), 14 atoms in the conventional cell
Cell: a = 3.140 Å, b = 8.426 Å, c = 6.263 Å, β = 91.30 °
Fe ×2 at 0.0000 0.8230 0.2500; neighbours 2 O at 1.93 Å, 2 F at 2.07 Å
Fe ×2 at 0.5000 0.7703 0.7500; neighbours 4 O at 2.03–2.20 Å, 2 F at 2.08–2.38 Å
Fe ×2 at 0.0000 0.5000 0.0000; neighbours 2 O at 1.95 Å, 4 F at 2.19–2.24 Å
O ×4 at 0.0264 0.7300 0.5308; neighbours 4 Fe at 1.93–2.20 Å
F ×2 at 0.5000 0.9825 0.2500; neighbours 3 Fe at 2.07–2.08 Å
F ×2 at 0.5000 0.5119 0.2500; neighbours 5 Fe at 2.19–2.38 Å
Volume 82.8 Å³ per formula unit, formation energy -286 kcal/mol

## Crystal structures (±0.03 eV per atom)

### AgTi6S12
Space group C2/m (No. 12), 38 atoms in the conventional cell
Cell: a = 13.561 Å, b = 10.206 Å, c = 5.898 Å, β = 115.54 °
Ti ×8 at 0.2535 0.6663 0.7464; neighbours 6 S at 2.40–2.44 Å
Ti ×4 at 0.2574 0.5000 0.2517; neighbours 6 S at 2.39–2.50 Å
Ag ×2 at 0.0000 0.5000 0.0000; neighbours 6 S at 2.60 Å
S ×8 at 0.1312 0.8313 0.4674; neighbours 3 Ti at 2.40–2.44 Å
S ×8 at 0.1367 0.6683 0.9654; neighbours 3 Ti at 2.40–2.47 Å, 1 Ag at 2.60 Å
S ×4 at 0.1372 0.5000 0.4754; neighbours 3 Ti at 2.40–2.50 Å, 1 Ag at 2.61 Å
S ×4 at 0.3701 0.5000 0.0324; neighbours 3 Ti at 2.39–2.43 Å
Volume 368.3 Å³ per formula unit, formation energy −25.43 eV per formula unit

### Ho2Zr8O19
Space group P-4m2 (No. 115), 29 atoms in the conventional cell
Cell: a = 3.604 Å, c = 25.820 Å
Ho ×2 at 0.0000 0.5000 0.9414; neighbours 6 O at 2.08–2.35 Å
Zr ×2 at 0.0000 0.5000 0.1557; neighbours 8 O at 2.11–2.32 Å
Zr ×2 at 0.5000 0.0000 0.2545; neighbours 8 O at 2.12–2.31 Å
Zr ×2 at 0.0000 0.5000 0.3530; neighbours 8 O at 2.13–2.29 Å
Zr ×2 at 0.5000 0.0000 0.4510; neighbours 8 O at 2.16–2.25 Å
O ×2 at 0.0000 0.0000 0.1984; neighbours 4 Zr at 2.11–2.31 Å
O ×2 at 0.5000 0.5000 0.3087; neighbours 4 Zr at 2.13–2.28 Å
O ×2 at 0.0000 0.0000 0.3990; neighbours 4 Zr at 2.16–2.25 Å
O ×1 at 0.5000 0.5000 0.5000; neighbours 4 Zr at 2.20 Å
O ×2 at 0.5000 0.5000 0.7885; neighbours 4 Zr at 2.12–2.31 Å
O ×2 at 0.5000 0.5000 0.8867; neighbours 2 Zr at 2.11 Å, 2 Ho at 2.29 Å
O ×2 at 0.0000 0.0000 0.9009; neighbours 2 Ho at 2.08 Å, 2 Zr at 2.32 Å
O ×1 at 0.5000 0.5000 0.0000; neighbours 4 Ho at 2.35 Å
O ×2 at 0.0000 0.0000 0.2984; neighbours 4 Zr at 2.13–2.29 Å
O ×2 at 0.5000 0.5000 0.4047; neighbours 4 Zr at 2.16–2.24 Å
O ×1 at 0.0000 0.0000 0.5000; neighbours 4 Zr at 2.20 Å
Volume 335.3 Å³ per formula unit, formation energy −108.75 eV per formula unit

### Tl6CaC2O6F2
Space group P1 (No. 1), 17 atoms in the conventional cell
Cell: a = 5.515 Å, b = 6.199 Å, c = 10.150 Å, α = 100.41 °, β = 104.83 °, γ = 91.31 °
Ca ×1 at 0.4579 0.2265 0.5231; neighbours 1 F at 2.21 Å, 4 O at 2.22–2.38 Å
Tl ×1 at 0.1352 0.5885 0.7590; neighbours 1 F at 2.75 Å, 1 O at 2.99 Å
Tl ×1 at 0.2828 0.5391 0.1285; neighbours 1 O at 2.56 Å, 1 F at 2.75 Å
Tl ×1 at 0.9071 0.7995 0.4264; neighbours 2 F at 2.68–2.92 Å, 3 O at 2.71–2.92 Å
Tl ×1 at 0.6859 0.4407 0.8956; neighbours 1 F at 2.44 Å, 1 O at 2.65 Å
Tl ×1 at 0.1457 0.1039 0.8382; neighbours 1 F at 2.61 Å, 1 O at 3.10 Å
Tl ×1 at 0.7919 0.0592 0.1005; neighbours 1 F at 2.42 Å, 5 O at 2.61–3.00 Å
C ×1 at 0.6065 0.7816 0.6731; neighbours 3 O at 1.28 Å
C ×1 at 0.3686 0.0397 0.2476; neighbours 3 O at 1.28–1.30 Å
O ×1 at 0.6421 0.8168 0.8048; neighbours 1 C at 1.28 Å, 3 Tl at 2.65–3.00 Å
O ×1 at 0.5561 0.5840 0.6012; neighbours 1 C at 1.29 Å, 1 Ca at 2.22 Å
O ×1 at 0.6267 0.9419 0.6108; neighbours 1 C at 1.29 Å, 1 Ca at 2.23 Å, 1 Tl at 2.76 Å
O ×1 at 0.5978 0.0963 0.3215; neighbours 1 C at 1.30 Å, 1 Ca at 2.38 Å, 2 Tl at 2.70 Å
O ×1 at 0.1901 0.0798 0.3077; neighbours 1 C at 1.29 Å, 1 Ca at 2.31 Å, 2 Tl at 2.61–2.92 Å
O ×1 at 0.3212 0.9482 0.1194; neighbours 1 C at 1.28 Å, 4 Tl at 2.56–3.10 Å
F ×1 at 0.8111 0.6778 0.1248; neighbours 4 Tl at 2.42–2.92 Å
F ×1 at 0.1129 0.1826 0.5909; neighbours 1 Ca at 2.21 Å, 3 Tl at 2.61–2.75 Å
Volume 329.1 Å³ per formula unit, formation energy −24.07 eV per formula unit

### K4CO4
Space group P-43m (No. 215), 9 atoms in the conventional cell
Cell: a = 5.203 Å
K ×4 at 0.2123 0.2123 0.7877; neighbours 6 O at 2.51–3.03 Å, 1 C at 2.59 Å
C ×1 at 0.5000 0.5000 0.5000; neighbours 4 O at 1.44 Å, 4 K at 2.59 Å
O ×4 at 0.6592 0.3408 0.6592; neighbours 1 C at 1.44 Å, 6 K at 2.51–3.03 Å
Volume 140.9 Å³ per formula unit, formation energy −13.02 eV per formula unit

### Er2TeO2
Space group P6_3/mmc (No. 194), 10 atoms in the conventional cell
Cell: a = 3.852 Å, c = 14.187 Å
Er ×4 at 0.6667 0.3333 0.9019; neighbours 4 O at 2.25–2.29 Å, 3 Te at 3.10 Å
Te ×2 at 0.0000 0.0000 0.2500; neighbours 6 Er at 3.10 Å
O ×4 at 0.6667 0.3333 0.0602; neighbours 4 Er at 2.25–2.29 Å
Volume 91.1 Å³ per formula unit, formation energy −16.04 eV per formula unit

### Mn5CrP6O24
Space group P1 (No. 1), 36 atoms in the conventional cell
Cell: a = 8.373 Å, b = 8.377 Å, c = 8.390 Å, α = 60.33 °, β = 60.48 °, γ = 89.91 °
Mn ×1 at 0.9996 0.9992 0.9984; neighbours 6 O at 2.11–2.21 Å
Mn ×1 at 0.9295 0.6437 0.7132; neighbours 6 O at 1.83–1.94 Å
Mn ×1 at 0.4997 0.4999 0.9970; neighbours 6 O at 2.19–2.26 Å
Mn ×1 at 0.5721 0.8562 0.2887; neighbours 6 O at 1.88–2.14 Å
Mn ×1 at 0.0699 0.3578 0.2857; neighbours 6 O at 1.81–1.93 Å
Cr ×1 at 0.4242 0.1416 0.7179; neighbours 6 O at 1.91–2.01 Å
P ×1 at 0.7491 0.5383 0.2102; neighbours 4 O at 1.50–1.56 Å
P ×1 at 0.7571 0.2551 0.7817; neighbours 4 O at 1.50–1.56 Å
P ×1 at 0.7511 0.9616 0.4997; neighbours 4 O at 1.50–1.56 Å
P ×1 at 0.2471 0.0382 0.5007; neighbours 4 O at 1.51–1.55 Å
P ×1 at 0.2484 0.7487 0.2138; neighbours 4 O at 1.51–1.56 Å
P ×1 at 0.2463 0.4563 0.7961; neighbours 4 O at 1.49–1.56 Å
O ×1 at 0.9372 0.3239 0.5542; neighbours 1 P at 1.52 Å, 1 Mn at 1.81 Å
O ×1 at 0.9344 0.1237 0.3767; neighbours 1 P at 1.52 Å, 1 Mn at 1.84 Å
O ×1 at 0.9380 0.5045 0.1818; neighbours 1 P at 1.53 Å, 1 Mn at 1.84 Å
O ×1 at 0.7621 0.7335 0.1854; neighbours 1 P at 1.54 Å, 2 Mn at 1.96–2.20 Å
O ×1 at 0.5688 0.3758 0.4196; neighbours 1 P at 1.50 Å, 1 Cr at 1.93 Å
O ×1 at 0.7422 0.5658 0.0159; neighbours 1 P at 1.56 Å, 2 Mn at 1.94–2.20 Å
O ×1 at 0.7829 0.0940 0.9515; neighbours 1 P at 1.52 Å, 2 Mn at 2.11–2.14 Å
O ×1 at 0.7455 0.4237 0.8152; neighbours 1 P at 1.56 Å, 2 Mn at 1.91–2.20 Å
O ×1 at 0.4319 0.0095 0.3665; neighbours 1 P at 1.51 Å, 1 Mn at 1.88 Å
O ×1 at 0.7456 0.7625 0.6724; neighbours 1 P at 1.56 Å, 2 Mn at 1.91–2.25 Å
O ×1 at 0.2333 0.0506 0.6826; neighbours 1 P at 1.53 Å, 1 Cr at 1.98 Å, 1 Mn at 2.19 Å
O ×1 at 0.4342 0.7991 0.1914; neighbours 1 P at 1.51 Å, 1 Mn at 1.88 Å
O ×1 at 0.5694 0.2004 0.8109; neighbours 1 P at 1.50 Å, 1 Cr at 1.91 Å
O ×1 at 0.7651 0.9481 0.3172; neighbours 1 P at 1.54 Å, 2 Mn at 1.96–2.21 Å
O ×1 at 0.2550 0.2377 0.3269; neighbours 1 P at 1.55 Å, 2 Mn at 1.93–2.26 Å
O ×1 at 0.5662 0.9876 0.6339; neighbours 1 P at 1.50 Å, 1 Cr at 1.91 Å
O ×1 at 0.2573 0.5803 0.1812; neighbours 1 P at 1.56 Å, 2 Mn at 1.93–2.21 Å
O ×1 at 0.2334 0.9148 0.0336; neighbours 1 P at 1.53 Å, 1 Cr at 2.01 Å, 1 Mn at 2.19 Å
O ×1 at 0.2517 0.4294 0.9911; neighbours 1 P at 1.56 Å, 2 Mn at 1.90–2.19 Å
O ×1 at 0.4321 0.6112 0.5921; neighbours 1 P at 1.49 Å, 1 Mn at 1.99 Å
O ×1 at 0.2282 0.2606 0.8244; neighbours 1 P at 1.53 Å, 1 Cr at 1.98 Å, 1 Mn at 2.16 Å
O ×1 at 0.0630 0.4997 0.8146; neighbours 1 P at 1.53 Å, 1 Mn at 1.83 Å
O ×1 at 0.0633 0.8775 0.6228; neighbours 1 P at 1.52 Å, 1 Mn at 1.83 Å
O ×1 at 0.0655 0.6894 0.4351; neighbours 1 P at 1.52 Å, 1 Mn at 1.84 Å
Volume 421.4 Å³ per formula unit, formation energy −83.87 eV per formula unit